Crystal structure (computed, ±0.03 eV per atom)

B2TeO6
Space group P2_1/c (No. 14), 36 atoms in the conventional cell
Cell: a = 5.181 Å, b = 9.126 Å, c = 9.891 Å, β = 111.89 °
B ×4 at 0.4743 0.2874 0.5722; neighbours 3 O at 1.36–1.39 Å, 1 Te at 2.37 Å
B ×4 at 0.9619 0.5790 0.1611; neighbours 3 O at 1.37 Å
Te ×4 at 0.0563 0.2724 0.1058; neighbours 6 O at 1.89–1.94 Å, 1 B at 2.37 Å
O ×4 at 0.8976 0.3727 0.9239; neighbours 1 B at 1.37 Å, 1 Te at 1.91 Å
O ×4 at 0.2857 0.6715 0.4425; neighbours 1 B at 1.36 Å, 1 Te at 1.89 Å
O ×4 at 0.7637 0.8740 0.9697; neighbours 1 B at 1.39 Å, 1 Te at 1.93 Å
O ×4 at 0.0331 0.9343 0.3012; neighbours 1 B at 1.37 Å, 1 Te at 1.89 Å
O ×4 at 0.1860 0.1748 0.2881; neighbours 1 B at 1.38 Å, 1 Te at 1.90 Å
O ×4 at 0.5731 0.6586 0.8652; neighbours 1 B at 1.39 Å, 1 Te at 1.94 Å
Volume 108.5 Å³ per formula unit, formation energy -16.18 eV per formula unit